## Crystal structure (computed, ±0.03 eV per atom)

### Ba5Sc6O14
Space group Cmc2_1 (No. 36), 100 atoms in the conventional cell
Cell: a = 12.868 Å, b = 12.157 Å, c = 11.617 Å
Ba ×8 at 0.8436 0.1212 0.2590; neighbours 7 O at 2.60–3.18 Å
Ba ×8 at 0.6401 0.3254 0.1942; neighbours 7 O at 2.60–3.62 Å
Ba ×4 at 0.5000 0.0192 0.2371; neighbours 8 O at 2.61–3.44 Å
Sc ×8 at 0.7411 0.0977 0.9725; neighbours 4 O at 1.98–1.99 Å
Sc ×8 at 0.6414 0.1503 0.5056; neighbours 4 O at 1.95–2.01 Å
Sc ×4 at 0.5000 0.2029 0.9424; neighbours 4 O at 1.93–1.99 Å
Sc ×4 at 0.5000 0.5128 0.9700; neighbours 4 O at 1.95–2.01 Å
O ×8 at 0.8713 0.9355 0.3883; neighbours 2 Sc at 1.98–2.01 Å, 2 Ba at 2.63–2.73 Å
O ×8 at 0.7218 0.0274 0.5792; neighbours 2 Sc at 1.98–2.01 Å, 3 Ba at 2.85–3.44 Å
O ×8 at 0.7190 0.7219 0.0731; neighbours 2 Sc at 1.98–2.01 Å, 2 Ba at 2.61 Å
O ×8 at 0.6565 0.1457 0.3387; neighbours 1 Sc at 1.95 Å, 3 Ba at 2.60–2.80 Å
O ×8 at 0.6274 0.8547 0.3672; neighbours 2 Sc at 1.99 Å, 3 Ba at 3.00–3.62 Å
O ×4 at 0.5000 0.3616 0.9066; neighbours 2 Sc at 1.97 Å, 2 Ba at 2.65 Å
O ×4 at 0.5000 0.8654 0.0661; neighbours 2 Sc at 1.96 Å, 1 Ba at 2.73 Å
O ×4 at 0.5000 0.1951 0.1085; neighbours 1 Sc at 1.93 Å, 3 Ba at 2.60 Å
O ×4 at 0.5000 0.4988 0.6376; neighbours 1 Sc at 1.95 Å, 4 Ba at 2.86–2.87 Å
Volume 454.3 Å³ per formula unit, formation energy −86.11 eV per formula unit